Crystal structures (calculated, ±0.7 kcal/mol per atom)

Ca4Mn4O11
Space group P4/mmm (No. 123), 19 atoms in the conventional cell
Cell: a = 5.318 Å, c = 7.459 Å
Ca ×2 at 0.0000 0.5000 0.5000; neighbours 10 O at 2.54–2.66 Å
Ca ×2 at 0.0000 0.5000 0.0000; neighbours 12 O at 2.66–2.76 Å
Mn ×2 at 0.0000 0.0000 0.2475; neighbours 5 O at 1.85–1.87 Å
Mn ×2 at 0.5000 0.5000 0.2577; neighbours 6 O at 1.81–1.92 Å
O ×1 at 0.0000 0.0000 0.0000; neighbours 2 Mn at 1.85 Å, 4 Ca at 2.66 Å
O ×1 at 0.5000 0.5000 0.5000; neighbours 2 Mn at 1.81 Å, 4 Ca at 2.66 Å
O ×1 at 0.5000 0.5000 0.0000; neighbours 2 Mn at 1.92 Å, 4 Ca at 2.66 Å
O ×8 at 0.2471 0.2471 0.2707; neighbours 2 Mn at 1.87–1.90 Å, 4 Ca at 2.54–2.76 Å
Volume 210.9 Å³ per formula unit, formation energy -1095 kcal/mol

Ca5Mn8O13
Space group R3m (No. 160), 78 atoms in the conventional cell
Cell: a = 3.238 Å, c = 101.737 Å
Ca ×3 at 0.6667 0.3333 0.7936; neighbours 6 O at 2.33 Å
Ca ×3 at 0.6667 0.3333 0.8699; neighbours 6 O at 2.33 Å
Ca ×3 at 0.0000 0.0000 0.9219; neighbours 6 O at 2.33 Å
Ca ×3 at 0.3333 0.6667 0.9775; neighbours 6 O at 2.33 Å
Ca ×3 at 0.6667 0.3333 0.9497; neighbours 6 O at 2.34 Å
Mn ×3 at 0.3333 0.6667 0.6701; neighbours 6 O at 2.24 Å
Mn ×3 at 0.0000 0.0000 0.6945; neighbours 6 O at 2.24 Å
Mn ×3 at 0.6667 0.3333 0.7189; neighbours 6 O at 2.24 Å
Mn ×3 at 0.3333 0.6667 0.7433; neighbours 6 O at 2.24 Å
Mn ×3 at 0.0000 0.0000 0.7677; neighbours 6 O at 2.24 Å
Mn ×3 at 0.3333 0.6667 0.8196; neighbours 6 O at 2.24 Å
Mn ×3 at 0.0000 0.0000 0.8440; neighbours 6 O at 2.24 Å
Mn ×3 at 0.3333 0.6667 0.8959; neighbours 6 O at 2.25 Å
O ×3 at 0.6667 0.3333 0.6823; neighbours 6 Mn at 2.24 Å
O ×3 at 0.3333 0.6667 0.7067; neighbours 6 Mn at 2.24 Å
O ×3 at 0.0000 0.0000 0.7311; neighbours 6 Mn at 2.24 Å
O ×3 at 0.6667 0.3333 0.7555; neighbours 6 Mn at 2.24 Å
O ×3 at 0.3333 0.6667 0.7799; neighbours 3 Mn at 2.25 Å, 3 Ca at 2.33 Å
O ×3 at 0.0000 0.0000 0.8073; neighbours 3 Mn at 2.25 Å, 3 Ca at 2.33 Å
O ×3 at 0.3333 0.6667 0.8562; neighbours 3 Mn at 2.25 Å, 3 Ca at 2.33 Å
O ×3 at 0.6667 0.3333 0.8318; neighbours 6 Mn at 2.24 Å
O ×3 at 0.0000 0.0000 0.8836; neighbours 3 Mn at 2.25 Å, 3 Ca at 2.33 Å
O ×3 at 0.6667 0.3333 0.9082; neighbours 3 Mn at 2.25 Å, 3 Ca at 2.33 Å
O ×3 at 0.3333 0.6667 0.9358; neighbours 6 Ca at 2.34 Å
O ×3 at 0.0000 0.0000 0.9636; neighbours 6 Ca at 2.34 Å
O ×3 at 0.6667 0.3333 0.9912; neighbours 3 Mn at 2.24 Å, 3 Ca at 2.33 Å
Volume 307.8 Å³ per formula unit, formation energy -1499 kcal/mol

Ca8Mn8O23
Space group P1 (No. 1), 156 atoms in the conventional cell
Cell: a = 10.520 Å, b = 10.609 Å, c = 14.944 Å, α = 90.03 °, β = 90.19 °, γ = 90.15 °
Ca: neighbours 8 to 12 O at 2.22–3.15 Å
Mn: neighbours 4 to 6 O at 1.81–2.05 Å
O: neighbours 2 Mn at 1.81–2.05 Å, 3 to 4 Ca at 2.22–3.15 Å
Volume 416.9 Å³ per formula unit, formation energy -2288 kcal/mol

Ca3Mn2O7
Space group Cmc2_1 (No. 36), 48 atoms in the conventional cell
Cell: a = 19.341 Å, b = 5.224 Å, c = 5.230 Å
Ca ×4 at 0.0000 0.7522 0.7809; neighbours 12 O at 2.35–3.07 Å
Ca ×8 at 0.8134 0.7547 0.7239; neighbours 9 O at 2.27–2.95 Å
Mn ×8 at 0.9021 0.2504 0.7497; neighbours 6 O at 1.88–1.92 Å
O ×4 at 0.0000 0.3047 0.7411; neighbours 2 Mn at 1.92 Å, 4 Ca at 2.35–2.89 Å
O ×8 at 0.5869 0.4588 0.5412; neighbours 2 Mn at 1.89 Å, 4 Ca at 2.36–2.95 Å
O ×8 at 0.6070 0.9596 0.4599; neighbours 2 Mn at 1.88 Å, 4 Ca at 2.27–3.07 Å
O ×8 at 0.6955 0.7117 0.7543; neighbours 1 Mn at 1.90 Å, 5 Ca at 2.30–2.85 Å
Volume 132.1 Å³ per formula unit, formation energy -741 kcal/mol

CaMn2O4
Space group Imma (No. 74), 28 atoms in the conventional cell
Cell: a = 5.994 Å, b = 6.243 Å, c = 8.959 Å
Ca ×4 at 0.5000 0.5000 0.0000; neighbours 6 O at 2.21–2.29 Å
Mn ×4 at 0.5000 0.2500 0.3916; neighbours 4 O at 1.98–2.19 Å
Mn ×4 at 0.7500 0.7500 0.2500; neighbours 6 O at 1.88–1.99 Å
O ×8 at 0.7449 0.7500 0.4598; neighbours 2 Mn at 1.88–1.98 Å, 2 Ca at 2.21 Å
O ×8 at 0.5000 0.4604 0.7461; neighbours 3 Mn at 1.99–2.19 Å, 1 Ca at 2.29 Å
Volume 83.8 Å³ per formula unit, formation energy -368 kcal/mol

Ca3MnO4
Space group C2/m (No. 12), 16 atoms in the conventional cell
Cell: a = 10.978 Å, b = 3.326 Å, c = 5.756 Å, β = 99.89 °
Ca ×2 at 0.5000 0.0000 0.0000; neighbours 6 O at 2.35 Å
Ca ×4 at 0.2491 0.5000 0.7460; neighbours 6 O at 2.33–2.41 Å
Mn ×2 at 0.5000 0.5000 0.5000; neighbours 6 O at 2.29–2.32 Å
O ×4 at 0.3806 0.0000 0.6192; neighbours 2 Mn at 2.29 Å, 4 Ca at 2.33–2.40 Å
O ×4 at 0.1244 0.0000 0.8682; neighbours 1 Mn at 2.32 Å, 5 Ca at 2.34–2.41 Å
Volume 103.5 Å³ per formula unit, formation energy -547 kcal/mol